# Crystal structures (computed, from a machine-learned potential, ±0.7 kcal/mol per atom)

Mg2Sb2O5
Space group Pmc2_1 (No. 26), 18 atoms in the conventional cell
Cell: a = 3.077 Å, b = 9.598 Å, c = 8.515 Å
Mg ×2 at 0.5000 0.2472 0.3312; neighbours 5 O at 2.04–2.10 Å
Mg ×2 at 0.5000 0.2471 0.6701; neighbours 5 O at 2.03–2.11 Å
Sb ×2 at 0.0000 0.4553 0.0525; neighbours 3 O at 1.91–2.02 Å
Sb ×2 at 0.0000 0.0441 0.9473; neighbours 3 O at 1.92–2.02 Å
O ×2 at 0.0000 0.7576 0.9997; neighbours 4 Mg at 2.10 Å
O ×2 at 0.0000 0.7061 0.6838; neighbours 1 Sb at 1.91 Å, 2 Mg at 2.04 Å
O ×2 at 0.0000 0.2094 0.8204; neighbours 1 Sb at 1.92 Å, 2 Mg at 2.03 Å
O ×2 at 0.5000 0.4621 0.6753; neighbours 2 Sb at 2.02 Å, 1 Mg at 2.06 Å
O ×2 at 0.5000 0.0329 0.3201; neighbours 2 Sb at 2.02 Å, 1 Mg at 2.06 Å
Volume 125.7 Å³ per formula unit, formation energy -423 kcal/mol

Na2PrSiO5
Space group Pnma (No. 62), 36 atoms in the conventional cell
Cell: a = 9.380 Å, b = 7.335 Å, c = 6.555 Å
Na ×8 at 0.1726 0.0373 0.8861; neighbours 8 O at 2.39–2.82 Å
Pr ×4 at 0.4576 0.7500 0.8816; neighbours 8 O at 2.38–2.54 Å
Si ×4 at 0.0979 0.7500 0.1808; neighbours 4 O at 1.62 Å
O ×4 at 0.2649 0.7500 0.1178; neighbours 1 Si at 1.62 Å, 1 Pr at 2.38 Å, 4 Na at 2.42–2.74 Å
O ×8 at 0.4357 0.0730 0.8243; neighbours 1 Si at 1.63 Å, 2 Pr at 2.41–2.53 Å, 2 Na at 2.51–2.63 Å
O ×4 at 0.2161 0.7500 0.7067; neighbours 4 Na at 2.45–2.82 Å, 2 Pr at 2.49–2.54 Å
O ×4 at 0.4962 0.7500 0.5190; neighbours 1 Si at 1.62 Å, 4 Na at 2.39–2.75 Å, 1 Pr at 2.40 Å
Volume 112.7 Å³ per formula unit, formation energy -573 kcal/mol

---

# Crystal structures (±0.05 eV per atom)

LiFeH2PO5
Space group P2_1 (No. 4), 20 atoms in the conventional cell
Cell: a = 5.577 Å, b = 4.765 Å, c = 8.197 Å, β = 101.63 °
Li ×2; neighbours 4 O at 1.85–2.26 Å
Fe ×2; neighbours 6 O at 1.98–2.30 Å
P ×2; neighbours 4 O at 1.51–1.57 Å
H ×2; neighbours 1 O at 0.97 Å
H ×2; neighbours 1 O at 0.97 Å
O ×2; neighbours 1 P at 1.53 Å, 1 Li at 1.96 Å, 1 Fe at 2.25 Å
O ×2; neighbours 1 P at 1.51 Å, 2 Li at 1.85–1.96 Å
O ×2; neighbours 2 H at 0.97 Å, 1 Li at 2.26 Å, 1 Fe at 2.30 Å
O ×2; neighbours 1 P at 1.56 Å, 2 Fe at 2.05–2.08 Å
O ×2; neighbours 1 P at 1.57 Å, 2 Fe at 1.98–2.23 Å
Volume 106.7 Å³ per formula unit, formation energy -19.70 eV per formula unit

Mg6ZnCrO8
Space group P4/mmm (No. 123), 16 atoms in the conventional cell
Cell: a = 4.241 Å, c = 8.366 Å
Mg ×1; neighbours 6 O at 2.07–2.12 Å
Mg ×1; neighbours 6 O at 2.08–2.12 Å
Mg ×4; neighbours 6 O at 2.09–2.12 Å
Zn ×1; neighbours 6 O at 2.11 Å
Cr ×1; neighbours 6 O at 2.11 Å
O ×2; neighbours 5 Mg at 2.07–2.12 Å, 1 Zn at 2.11 Å
O ×2; neighbours 5 Mg at 2.08–2.12 Å, 1 Cr at 2.11 Å
O ×2; neighbours 2 Mg at 2.09 Å, 2 Cr at 2.12 Å, 2 Zn at 2.12 Å
O ×2; neighbours 6 Mg at 2.09–2.12 Å
Volume 150.5 Å³ per formula unit, formation energy -43.98 eV per formula unit
Same arrangement of atoms: Mg6ZnHfO8, CaMg6CoO8, Mg6YMnO8, KMg6WO8